# Relaxed crystal structures (computed, machine-learned potential, ±1.2 kcal/mol per atom)

### Al2P3S9
Space group C2 (No. 5), 56 atoms in the conventional cell
Cell: a = 17.502 Å, b = 10.109 Å, c = 6.656 Å, β = 106.99 °
Al ×4 at 0.1745 0.3385 0.0010; neighbours 6 S at 2.41–2.51 Å
Al ×2 at 0.0000 0.8150 0.0000; neighbours 6 S at 2.41–2.51 Å
Al ×2 at 0.0000 0.1649 0.0000; neighbours 6 S at 2.45 Å
P ×4 at 0.6461 0.4918 0.8321; neighbours 3 S at 2.00–2.08 Å, 1 P at 2.16 Å
P ×4 at 0.9848 0.4984 0.8308; neighbours 3 S at 2.00–2.08 Å, 1 P at 2.16 Å
P ×4 at 0.3120 0.5034 0.8300; neighbours 3 S at 2.00–2.09 Å, 1 P at 2.16 Å
S ×4 at 0.9192 0.6625 0.7456; neighbours 1 P at 2.00 Å, 1 Al at 2.42 Å
S ×4 at 0.0855 0.1713 0.7663; neighbours 1 P at 2.08 Å, 2 Al at 2.45–2.51 Å
S ×4 at 0.2535 0.6743 0.7522; neighbours 1 P at 2.00 Å, 1 Al at 2.41 Å
S ×4 at 0.7469 0.4951 0.7468; neighbours 1 P at 2.01 Å, 1 Al at 2.42 Å
S ×4 at 0.0870 0.4877 0.7543; neighbours 1 P at 2.00 Å, 1 Al at 2.42 Å
S ×4 at 0.4216 0.4938 0.7661; neighbours 1 P at 2.09 Å, 2 Al at 2.46–2.51 Å
S ×4 at 0.9148 0.3282 0.7665; neighbours 1 P at 2.08 Å, 2 Al at 2.45–2.50 Å
S ×4 at 0.2488 0.3365 0.7473; neighbours 1 P at 2.00 Å, 1 Al at 2.41 Å
S ×4 at 0.0775 0.8311 0.7547; neighbours 1 P at 2.00 Å, 1 Al at 2.41 Å
Volume 281.6 Å³ per formula unit, formation energy -212 kcal/mol

### WP2
Space group Cmc2_1 (No. 36), 12 atoms in the conventional cell
Cell: a = 3.164 Å, b = 11.130 Å, c = 4.974 Å
P ×4 at 0.5000 0.5702 0.6173; neighbours 1 P at 2.15 Å, 4 W at 2.48 Å
P ×4 at 0.0000 0.7984 0.8003; neighbours 1 P at 2.15 Å, 3 W at 2.49 Å
W ×4 at 0.5000 0.9071 0.4995; neighbours 7 P at 2.48–2.49 Å, 4 W at 3.16–3.23 Å
Volume 43.8 Å³ per formula unit, formation energy -28 kcal/mol

### PbH2C2O4
Space group P2_12_12_1 (No. 19), 36 atoms in the conventional cell
Cell: a = 6.398 Å, b = 7.446 Å, c = 8.632 Å
H ×4 at 0.9716 0.0048 0.7768; neighbours 1 C at 1.09 Å
H ×4 at 0.2569 0.1912 0.9895; neighbours 1 C at 1.10 Å
Pb ×4 at 0.5681 0.2591 0.6686; neighbours 8 O at 2.46–2.87 Å
C ×4 at 0.0668 0.0948 0.7057; neighbours 1 H at 1.09 Å, 2 O at 1.25 Å
C ×4 at 0.2519 0.3388 0.9904; neighbours 1 H at 1.10 Å, 2 O at 1.25 Å
O ×4 at 0.9802 0.2278 0.6439; neighbours 1 C at 1.25 Å, 2 Pb at 2.66–2.76 Å
O ×4 at 0.2580 0.0538 0.6912; neighbours 1 C at 1.27 Å, 2 Pb at 2.51–2.74 Å
O ×4 at 0.6444 0.0870 0.9051; neighbours 1 C at 1.26 Å, 2 Pb at 2.46–2.87 Å
O ×4 at 0.3548 0.4193 0.8882; neighbours 1 C at 1.25 Å, 2 Pb at 2.62 Å
Volume 102.8 Å³ per formula unit, formation energy -217 kcal/mol

### BiTaW2O10
Space group P1 (No. 1), 14 atoms in the conventional cell
Cell: a = 3.897 Å, b = 7.403 Å, c = 7.443 Å, α = 60.25 °, β = 89.50 °, γ = 89.72 °
Ta ×1 at 0.4751 0.4923 0.4974; neighbours 6 O at 1.83–2.07 Å
Bi ×1 at 0.5507 0.0105 0.9745; neighbours 8 O at 2.09–2.92 Å
W ×1 at 0.4431 0.0073 0.4755; neighbours 6 O at 1.74–2.16 Å
W ×1 at 0.4411 0.5117 0.9842; neighbours 6 O at 1.74–2.16 Å
O ×1 at 0.5122 0.1917 0.5853; neighbours 1 W at 1.93 Å, 1 Ta at 1.99 Å, 1 Bi at 2.52 Å
O ×1 at 0.5060 0.2147 0.2137; neighbours 2 W at 1.80–2.02 Å, 1 Bi at 2.86 Å
O ×1 at 0.5069 0.5760 0.1981; neighbours 1 W at 1.89 Å, 1 Ta at 2.00 Å, 1 Bi at 2.80 Å
O ×1 at 0.5123 0.3991 0.8039; neighbours 1 W at 1.92 Å, 1 Ta at 2.04 Å, 1 Bi at 2.51 Å
O ×1 at 0.4985 0.7807 0.7819; neighbours 2 W at 1.82–2.07 Å, 1 Bi at 2.72 Å
O ×1 at 0.5155 0.7881 0.4257; neighbours 1 W at 1.85 Å, 1 Ta at 1.99 Å, 1 Bi at 2.92 Å
O ×1 at 0.0057 0.4920 0.4996; neighbours 2 Ta at 1.83–2.07 Å
O ×1 at 0.9968 0.9973 0.4983; neighbours 2 W at 1.74–2.16 Å
O ×1 at 0.9946 0.5004 0.9931; neighbours 2 W at 1.74–2.16 Å
O ×1 at 0.0416 0.0383 0.0686; neighbours 2 Bi at 2.09–2.14 Å
Volume 186.4 Å³ per formula unit, formation energy -703 kcal/mol

### Li4Cr3Ti3Te2O16
Space group Cm (No. 8), 56 atoms in the conventional cell
Cell: a = 10.464 Å, b = 5.792 Å, c = 10.020 Å, β = 90.50 °
Li ×2 at 0.8366 0.5000 0.9034; neighbours 4 O at 1.96–2.06 Å
Li ×2 at 0.9983 0.0000 0.9885; neighbours 4 O at 1.82–1.97 Å
Li ×2 at 0.5088 0.5000 0.4925; neighbours 4 O at 1.82–2.00 Å
Li ×2 at 0.6610 0.0000 0.4009; neighbours 4 O at 1.96–2.10 Å
Ti ×2 at 0.8251 0.0000 0.7263; neighbours 6 O at 1.84–2.20 Å
Ti ×4 at 0.9044 0.2444 0.2209; neighbours 6 O at 1.86–2.16 Å, 1 Ti at 2.83 Å
Cr ×4 at 0.5886 0.7510 0.7147; neighbours 6 O at 1.93–2.08 Å
Cr ×2 at 0.6693 0.5000 0.2109; neighbours 6 O at 1.97–2.09 Å
Te ×2 at 0.8426 0.5000 0.5017; neighbours 4 O at 1.96–2.27 Å
Te ×2 at 0.6507 0.0000 0.9978; neighbours 4 O at 1.95–2.39 Å
O ×2 at 0.9764 0.5000 0.3489; neighbours 1 Li at 2.00 Å, 1 Te at 2.08 Å, 2 Ti at 2.09 Å
O ×2 at 0.8301 0.5000 0.1089; neighbours 1 Cr at 1.98 Å, 2 Ti at 2.01 Å, 1 Li at 2.06 Å
O ×2 at 0.5061 0.5000 0.3106; neighbours 1 Li at 1.82 Å, 2 Ti at 1.98 Å, 1 Cr at 1.99 Å
O ×2 at 0.9966 0.0000 0.8067; neighbours 1 Li at 1.82 Å, 1 Ti at 1.96 Å, 2 Cr at 1.98 Å
O ×2 at 0.8576 0.0000 0.1010; neighbours 1 Li at 1.86 Å, 2 Ti at 1.92 Å, 1 Te at 2.39 Å
O ×2 at 0.6518 0.5000 0.6080; neighbours 1 Li at 1.88 Å, 2 Cr at 1.93 Å, 1 Te at 2.27 Å
O ×2 at 0.6745 0.0000 0.6103; neighbours 1 Ti at 1.95 Å, 2 Cr at 2.00 Å, 1 Li at 2.10 Å
O ×2 at 0.5226 0.0000 0.8476; neighbours 1 Te at 2.01 Å, 1 Li at 2.03 Å, 2 Cr at 2.08 Å
O ×4 at 0.9263 0.2487 0.5995; neighbours 1 Te at 1.96 Å, 1 Li at 2.00 Å, 1 Cr at 2.05 Å, 1 Ti at 2.20 Å
O ×4 at 0.7537 0.2569 0.3180; neighbours 1 Ti at 1.86 Å, 1 Li at 1.96 Å, 1 Cr at 1.97 Å
O ×4 at 0.7501 0.7640 0.8211; neighbours 1 Ti at 1.84 Å, 1 Li at 1.96 Å, 1 Cr at 1.99 Å
O ×4 at 0.5728 0.7489 0.0977; neighbours 1 Te at 1.95 Å, 1 Li at 1.97 Å, 1 Cr at 2.09 Å, 1 Ti at 2.16 Å
Volume 303.6 Å³ per formula unit, formation energy -1516 kcal/mol

### TiVO4
Space group Pmm2 (No. 25), 24 atoms in the conventional cell
Cell: a = 2.963 Å, b = 12.671 Å, c = 6.457 Å
Ti ×2 at 0.5000 0.2496 0.5239; neighbours 6 O at 1.86–2.07 Å
Ti ×1 at 0.5000 0.5000 0.0233; neighbours 6 O at 1.87–2.07 Å
Ti ×1 at 0.5000 0.0000 0.9608; neighbours 6 O at 1.86–2.07 Å
V ×2 at 0.0000 0.2498 0.0295; neighbours 6 O at 1.75–2.13 Å
V ×1 at 0.0000 0.5000 0.5289; neighbours 6 O at 1.75–2.13 Å
V ×1 at 0.0000 0.0000 0.4550; neighbours 6 O at 1.74–2.14 Å
O ×2 at 0.0000 0.2487 0.6989; neighbours 2 Ti at 1.86 Å, 1 V at 2.13 Å
O ×1 at 0.0000 0.5000 0.1989; neighbours 2 Ti at 1.87 Å, 1 V at 2.13 Å
O ×1 at 0.0000 0.0000 0.1848; neighbours 1 V at 1.74 Å, 2 Ti at 2.07 Å
O ×2 at 0.0000 0.2508 0.3004; neighbours 1 V at 1.75 Å, 2 Ti at 2.07 Å
O ×1 at 0.0000 0.5000 0.8004; neighbours 1 V at 1.75 Å, 2 Ti at 2.07 Å
O ×1 at 0.0000 0.0000 0.7862; neighbours 2 Ti at 1.86 Å, 1 V at 2.14 Å
O ×2 at 0.5000 0.0979 0.4888; neighbours 1 Ti at 1.94 Å, 2 V at 1.94 Å
O ×2 at 0.5000 0.3476 0.9957; neighbours 1 Ti at 1.94 Å, 2 V at 1.94 Å
O ×2 at 0.5000 0.5980 0.4968; neighbours 1 Ti at 1.94 Å, 2 V at 1.94 Å
O ×2 at 0.5000 0.8483 0.9967; neighbours 1 Ti at 1.94 Å, 2 V at 1.95 Å
Volume 60.6 Å³ per formula unit, formation energy -396 kcal/mol

### Ca2MgSi2O7
Space group P-42_1m (No. 113), 24 atoms in the conventional cell
Cell: a = 8.037 Å, c = 4.855 Å
Ca ×4 at 0.1403 0.3597 0.9096; neighbours 7 O at 2.27–2.69 Å
Mg ×2 at 0.5000 0.5000 0.0000; neighbours 4 O at 1.96 Å
Si ×4 at 0.3620 0.1380 0.6344; neighbours 4 O at 1.59–1.68 Å
O ×8 at 0.5815 0.6899 0.7836; neighbours 1 Si at 1.63 Å, 1 Mg at 1.96 Å, 2 Ca at 2.35–2.69 Å
O ×4 at 0.3726 0.1274 0.3087; neighbours 1 Si at 1.59 Å, 2 Ca at 2.40 Å
O ×2 at 0.0000 0.5000 0.2436; neighbours 2 Si at 1.68 Å, 2 Ca at 2.27 Å
Volume 156.8 Å³ per formula unit, formation energy -888 kcal/mol

### K2Bi3F11
Space group P1 (No. 1), 16 atoms in the conventional cell
Cell: a = 4.130 Å, b = 4.176 Å, c = 17.278 Å, α = 92.73 °, β = 92.17 °, γ = 119.53 °
K ×1 at 0.2523 0.4910 0.7708; neighbours 7 F at 2.65–2.78 Å
K ×1 at 0.8679 0.7740 0.6150; neighbours 7 F at 2.63–2.78 Å
Bi ×1 at 0.9325 0.8664 0.9656; neighbours 8 F at 2.12–2.80 Å
Bi ×1 at 0.1091 0.4017 0.4211; neighbours 8 F at 2.11–2.77 Å
Bi ×1 at 0.7854 0.5543 0.1881; neighbours 7 F at 2.09–2.75 Å
F ×1 at 0.3639 0.5742 0.9244; neighbours 3 Bi at 2.12–2.74 Å, 1 K at 2.65 Å
F ×1 at 0.9471 0.8548 0.8425; neighbours 1 Bi at 2.13 Å, 3 K at 2.69 Å
F ×1 at 0.4890 0.0085 0.4174; neighbours 3 Bi at 2.23–2.77 Å
F ×1 at 0.5606 0.1326 0.6930; neighbours 6 K at 2.74–2.78 Å
F ×1 at 0.1770 0.4090 0.5429; neighbours 1 Bi at 2.11 Å, 3 K at 2.70–2.71 Å
F ×1 at 0.1760 0.1601 0.1745; neighbours 2 Bi at 2.22–2.26 Å
F ×1 at 0.8375 0.6866 0.4629; neighbours 3 Bi at 2.12–2.77 Å, 1 K at 2.63 Å
F ×1 at 0.8507 0.5641 0.3130; neighbours 2 Bi at 2.16–2.40 Å
F ×1 at 0.5251 0.8431 0.2290; neighbours 3 Bi at 2.09–2.75 Å
F ×1 at 0.5861 0.7003 0.0756; neighbours 2 Bi at 2.31–2.34 Å
F ×1 at 0.7138 0.2560 0.9757; neighbours 3 Bi at 2.22–2.80 Å
Volume 258.3 Å³ per formula unit, formation energy -925 kcal/mol